## Crystal structures (computed, from a machine-learned potential, ±5 kJ/mol per atom)

PrRh2P2
Space group P4/nmm (No. 129), 10 atoms in the conventional cell, origin choice 2
Cell: a = 4.128 Å, c = 9.516 Å
Pr ×2 at 0.2500 0.2500 0.2582
P ×2 at 0.2500 0.7500 0.5000
P ×2 at 0.2500 0.2500 0.8614
Rh ×2 at 0.2500 0.7500 0.0000
Rh ×2 at 0.2500 0.2500 0.6124
Volume 81.1 Å³ per formula unit, formation energy -567 kJ/mol
Same arrangement of atoms: SmPt2Si2, ThIr2Ge2, ThCo2P2, LaRh2P2

Pr2Rh3P3
Space group P-3m1 (No. 164), 8 atoms in the conventional cell
Cell: a = 3.817 Å, c = 12.089 Å
Pr ×2 at 0.0000 0.0000 0.7521
P ×2 at 0.6667 0.3333 0.4109
P ×1 at 0.0000 0.0000 0.0000
Rh ×2 at 0.3333 0.6667 0.0687
Rh ×1 at 0.0000 0.0000 0.5000
Volume 152.6 Å³ per formula unit, formation energy -613 kJ/mol
Same arrangement of atoms: Nd2Pt3Si3, Ho2Pt3Si3, Tm2Pt3Si3, Er2Pt3Si3

* * *

## Crystal structures (±0.05 eV/atom)

PrRu4P12
Space group Im-3 (No. 204), 34 atoms in the conventional cell
Cell: a = 8.025 Å
Pr ×2 at 0.5000 0.5000 0.5000; neighbours 12 P at 3.09 Å, 8 Ru at 3.47 Å
P ×24 at 0.5000 0.3565 0.1421; neighbours 2 P at 2.28–2.30 Å, 2 Ru at 2.35 Å, 1 Pr at 3.09 Å
Ru ×8 at 0.7500 0.2500 0.2500; neighbours 6 P at 2.35 Å, 2 Pr at 3.47 Å
Volume 258.4 Å³ per formula unit, formation energy -0.728 eV/atom

Pr5Ru19P12
Space group P-62m (No. 189), 36 atoms in the conventional cell
Cell: a = 12.530 Å, c = 3.971 Å
Pr ×3 at 0.8158 0.0000 0.5000; neighbours 10 Ru at 3.05–3.34 Å, 8 P at 3.06–3.75 Å, 4 Pr at 3.97–4.00 Å
Pr ×2 at 0.3333 0.6667 0.0000; neighbours 6 P at 2.99 Å, 12 Ru at 3.12–3.68 Å, 2 Pr at 3.97 Å
P ×3 at 0.1867 0.0000 0.0000; neighbours 5 Ru at 2.34–2.36 Å, 4 Pr at 3.06 Å
P ×6 at 0.5233 0.6939 0.5000; neighbours 7 Ru at 2.28–2.79 Å, 3 Pr at 2.99–3.75 Å
P ×3 at 0.6256 0.0000 0.0000; neighbours 7 Ru at 2.27–2.49 Å, 2 Pr at 3.10 Å
Ru ×3 at 0.4443 0.0000 0.0000; neighbours 5 P at 2.27–2.79 Å, 8 Ru at 2.81–2.88 Å, 2 Pr at 3.68 Å
Ru ×3 at 0.2853 0.0000 0.5000; neighbours 4 P at 2.28–2.34 Å, 6 Ru at 2.81 Å, 2 Pr at 3.14 Å
Ru ×6 at 0.6210 0.8052 0.0000; neighbours 4 P at 2.36–2.41 Å, 5 Ru at 2.81 Å, 3 Pr at 3.12–3.15 Å
Ru ×6 at 0.5094 0.8759 0.5000; neighbours 4 P at 2.31–2.49 Å, 5 Ru at 2.69–2.88 Å, 3 Pr at 3.15–3.34 Å
Ru ×1 at 0.0000 0.0000 0.0000; neighbours 3 P at 2.34 Å, 6 Pr at 3.05 Å
Volume 540.0 Å³ per formula unit, formation energy -0.856 eV/atom

PrPS
Space group Pnma (No. 62), 24 atoms in the conventional cell
Cell: a = 5.551 Å, b = 5.479 Å, c = 16.887 Å
Pr ×4 at 0.9831 0.2500 0.8626; neighbours 5 S at 2.84–2.94 Å, 4 P at 3.17–3.20 Å
Pr ×4 at 0.5179 0.2500 0.1485; neighbours 5 S at 2.81–2.88 Å, 4 P at 2.96–3.18 Å
P ×8 at 0.8032 0.4570 0.4972; neighbours 2 P at 2.24–2.27 Å, 4 Pr at 2.96–3.20 Å
S ×4 at 0.9842 0.2500 0.6887; neighbours 5 Pr at 2.82–2.94 Å
S ×4 at 0.5140 0.2500 0.3189; neighbours 5 Pr at 2.81–2.88 Å
Volume 64.2 Å³ per formula unit, formation energy -1.835 eV/atom